# Crystal structures (computed, ±0.05 eV/atom)

Mo2GaC
Space group P6_3/mmc (No. 194), 8 atoms in the conventional cell
Cell: a = 3.032 Å, c = 13.190 Å
Ga ×2 at 0.6667 0.3333 0.2500
Mo ×4 at 0.6667 0.3333 0.9104
C ×2 at 0.0000 0.0000 0.0000
Volume 52.5 Å³ per formula unit, formation energy -0.164 eV/atom

Mo8Ga40C
Space group P1 (No. 1), 49 atoms in the conventional cell
Cell: a = 9.446 Å, b = 9.465 Å, c = 9.542 Å, α = 93.89 °, β = 94.00 °, γ = 94.12 °
Ga ×1 at 0.4955 0.4966 0.5010
Ga ×1 at 0.4990 0.9962 0.5094
Ga ×1 at 0.4920 0.4903 0.9999
Ga ×1 at 0.9971 0.5003 0.5011
Ga ×1 at 0.6060 0.2562 0.6419
Ga ×1 at 0.6403 0.6196 0.2417
Ga ×1 at 0.2628 0.6318 0.6109
Ga ×1 at 0.3839 0.7359 0.3662
Ga ×1 at 0.3647 0.3880 0.7351
Ga ×1 at 0.7319 0.3651 0.3861
Ga ×1 at 0.5311 0.6737 0.7886
Ga ×1 at 0.7629 0.5295 0.6629
Ga ×1 at 0.6581 0.7622 0.5314
Ga ×1 at 0.4730 0.3304 0.2357
Ga ×1 at 0.2287 0.4718 0.3318
Ga ×1 at 0.3228 0.2186 0.4754
Ga ×1 at 0.4585 0.7793 0.0710
Ga ×1 at 0.0727 0.4387 0.7791
Ga ×1 at 0.7691 0.0800 0.4373
Ga ×1 at 0.5426 0.2170 0.9315
Ga ×1 at 0.9259 0.5460 0.2220
Ga ×1 at 0.2179 0.9213 0.5528
Ga ×1 at 0.5885 0.9586 0.7983
Ga ×1 at 0.7720 0.6038 0.9661
Ga ×1 at 0.9560 0.7829 0.5899
Ga ×1 at 0.4039 0.0357 0.2212
Ga ×1 at 0.2134 0.3991 0.0365
Ga ×1 at 0.0293 0.2186 0.4039
Ga ×1 at 0.8536 0.0404 0.7157
Ga ×1 at 0.8958 0.9454 0.9993
Ga ×1 at 0.0394 0.7202 0.8591
Ga ×1 at 0.1220 0.9510 0.2497
Ga ×1 at 0.2293 0.1186 0.9511
Ga ×1 at 0.9500 0.2470 0.1246
Ga ×1 at 0.6885 0.1028 0.1574
Ga ×1 at 0.1767 0.6847 0.1253
Ga ×1 at 0.1171 0.1728 0.6849
Ga ×1 at 0.3091 0.8707 0.8304
Ga ×1 at 0.8218 0.3197 0.8729
Ga ×1 at 0.8667 0.8265 0.3118
Mo ×1 at 0.7903 0.7899 0.7875
Mo ×1 at 0.2120 0.2129 0.2197
Mo ×1 at 0.8829 0.2856 0.6130
Mo ×1 at 0.6060 0.8859 0.2948
Mo ×1 at 0.2811 0.6112 0.8912
Mo ×1 at 0.1040 0.7153 0.3837
Mo ×1 at 0.3762 0.1043 0.7200
Mo ×1 at 0.7141 0.3831 0.1078
C ×1 at 0.0637 0.0651 0.0719
Volume 846.6 Å³ per formula unit, formation energy -0.122 eV/atom